# Crystal structure (calculated, ±0.05 eV/atom)

### Sr3YN3
Space group P-1 (No. 2), 14 atoms in the conventional cell
Cell: a = 5.473 Å, b = 7.822 Å, c = 7.832 Å, α = 119.73 °, β = 90.02 °, γ = 90.23 °
Sr ×2; neighbours 5 N at 2.62–2.85 Å
Sr ×2; neighbours 5 N at 2.61–2.86 Å
Sr ×2; neighbours 5 N at 2.61–2.86 Å
Y ×2; neighbours 3 N at 2.22 Å
N ×2; neighbours 1 Y at 2.22 Å, 5 Sr at 2.61–2.85 Å
N ×2; neighbours 1 Y at 2.22 Å, 5 Sr at 2.62–2.86 Å
N ×2; neighbours 1 Y at 2.22 Å, 5 Sr at 2.61–2.86 Å
Volume 145.6 Å³ per formula unit, formation energy -0.669 eV/atom